Relaxed crystal structures (calculated, from a machine-learned potential, ±0.05 eV per atom)

### Cu5V16O40
Space group P1 (No. 1), 61 atoms in the conventional cell
Cell: a = 7.117 Å, b = 9.475 Å, c = 11.370 Å, α = 91.08 °, β = 90.20 °, γ = 97.30 °
V: neighbours 5 to 6 O at 1.58–2.64 Å
Cu: neighbours 4 to 6 O at 1.93–2.36 Å
O: neighbours 1 to 3 V at 1.58–2.64 Å, 0 to 2 Cu at 1.93–2.36 Å
Volume 760.4 Å³ per formula unit, formation energy -130.65 eV per formula unit

### RbK2AlCl6
Space group Fm-3m (No. 225), 40 atoms in the conventional cell
Cell: a = 10.580 Å
K ×8 at 0.7500 0.7500 0.7500; neighbours 12 Cl at 3.76 Å
Rb ×4 at 0.0000 0.0000 0.5000; neighbours 6 Cl at 2.98 Å
Al ×4 at 0.0000 0.5000 0.5000; neighbours 6 Cl at 2.30 Å
Cl ×24 at 0.7179 0.0000 0.5000; neighbours 1 Al at 2.30 Å, 1 Rb at 2.98 Å, 4 K at 3.76 Å
Volume 296.1 Å³ per formula unit, formation energy -20.51 eV per formula unit

### Eu2Pt2In
Space group C2/c (No. 15), 20 atoms in the conventional cell
Cell: a = 10.107 Å, b = 5.868 Å, c = 8.222 Å, β = 103.60 °
Eu ×8 at 0.6480 0.1439 0.6480; neighbours 6 Pt at 3.12–3.21 Å, 4 In at 3.46–3.49 Å, 7 Eu at 3.75–4.44 Å
In ×4 at 0.5000 0.6427 0.7500; neighbours 4 Pt at 2.72–2.74 Å, 8 Eu at 3.46–3.49 Å
Pt ×8 at 0.3641 0.6366 0.9984; neighbours 2 Pt at 2.67–3.18 Å, 2 In at 2.72–2.74 Å, 6 Eu at 3.12–3.21 Å
Volume 118.5 Å³ per formula unit, formation energy -4.30 eV per formula unit

### BaAl2O6
Space group Fdd2 (No. 43), 72 atoms in the conventional cell
Cell: a = 8.691 Å, b = 17.150 Å, c = 7.010 Å
Ba ×8 at 0.5000 0.5000 0.7383; neighbours 10 O at 2.76–3.03 Å
Al ×16 at 0.6249 0.9232 0.7887; neighbours 4 O at 1.72–1.82 Å
O ×16 at 0.7925 0.8754 0.7280; neighbours 2 Al at 1.72 Å, 2 Ba at 2.80–2.84 Å
O ×16 at 0.6959 0.5151 0.3823; neighbours 1 Al at 1.82 Å, 2 Ba at 2.84–3.03 Å
O ×16 at 0.4847 0.9565 0.6169; neighbours 1 O at 1.51 Å, 1 Al at 1.81 Å, 1 Ba at 2.76 Å
Volume 130.6 Å³ per formula unit, formation energy -20.22 eV per formula unit

### TiMnSn4
Space group P6_222 (No. 180), 18 atoms in the conventional cell
Cell: a = 5.573 Å, c = 13.963 Å
Ti ×3 at 0.0000 0.5000 0.1667; neighbours 2 Mn at 2.79 Å, 8 Sn at 2.82–2.88 Å
Mn ×3 at 0.0000 0.0000 0.1667; neighbours 2 Ti at 2.79 Å, 8 Sn at 2.84–2.88 Å
Sn ×6 at 0.3379 0.1689 0.6667; neighbours 2 Ti at 2.82 Å, 2 Mn at 2.84 Å, 5 Sn at 3.20–3.45 Å
Sn ×6 at 0.0000 0.5000 0.5524; neighbours 2 Mn at 2.88 Å, 2 Ti at 2.88 Å, 5 Sn at 3.15–3.45 Å
Volume 125.2 Å³ per formula unit, formation energy -1.16 eV per formula unit

### Li4V3P8O29
Space group Cc (No. 9), 176 atoms in the conventional cell
Cell: a = 16.449 Å, b = 9.546 Å, c = 14.089 Å, β = 90.29 °
Li ×4 at 0.4523 0.7809 0.0534; neighbours 4 O at 1.91–2.06 Å
Li ×4 at 0.1653 0.9162 0.0520; neighbours 4 O at 1.89–2.15 Å
Li ×4 at 0.5356 0.7508 0.4444; neighbours 4 O at 1.87–2.23 Å
Li ×4 at 0.4876 0.5313 0.9997; neighbours 4 O at 1.91–2.11 Å
V ×4 at 0.2822 0.2777 0.2343; neighbours 6 O at 1.77–1.95 Å
V ×4 at 0.7232 0.7327 0.7765; neighbours 6 O at 1.80–1.96 Å
V ×4 at 0.4995 0.9312 0.2383; neighbours 6 O at 1.80–1.99 Å
P ×4 at 0.4529 0.7718 0.8351; neighbours 4 O at 1.48–1.60 Å
P ×4 at 0.3967 0.6712 0.3403; neighbours 4 O at 1.47–1.58 Å
P ×4 at 0.3268 0.9815 0.1396; neighbours 4 O at 1.47–1.58 Å
P ×4 at 0.8450 0.9390 0.6590; neighbours 4 O at 1.47–1.61 Å
P ×4 at 0.1599 0.9355 0.8422; neighbours 4 O at 1.48–1.59 Å
P ×4 at 0.6060 0.6707 0.1569; neighbours 4 O at 1.48–1.61 Å
P ×4 at 0.6626 0.9748 0.3662; neighbours 4 O at 1.46–1.59 Å
P ×4 at 0.5562 0.7695 0.6657; neighbours 4 O at 1.47–1.59 Å
O ×4 at 0.5178 0.7337 0.5748; neighbours 1 P at 1.47 Å, 1 Li at 1.87 Å
O ×4 at 0.4385 0.8052 0.3069; neighbours 1 P at 1.53 Å, 1 V at 1.84 Å
O ×4 at 0.3960 0.6097 0.0798; neighbours 1 P at 1.47 Å, 2 Li at 1.92–2.03 Å
O ×4 at 0.3679 0.7070 0.8162; neighbours 1 P at 1.55 Å, 1 V at 1.82 Å
O ×4 at 0.4493 0.9275 0.8174; neighbours 1 P at 1.51 Å, 1 V at 1.94 Å
O ×4 at 0.4148 0.9288 0.1369; neighbours 1 P at 1.53 Å, 1 Li at 1.94 Å, 1 V at 1.99 Å
O ×4 at 0.3336 0.8637 0.6708; neighbours 1 P at 1.55 Å, 1 V at 1.83 Å
O ×4 at 0.3060 0.7074 0.3561; neighbours 1 P at 1.55 Å, 1 V at 1.85 Å
O ×4 at 0.2786 0.9579 0.0527; neighbours 1 P at 1.47 Å, 1 Li at 1.90 Å
O ×4 at 0.2393 0.8656 0.8190; neighbours 1 P at 1.50 Å, 1 V at 1.95 Å
O ×4 at 0.2845 0.9029 0.2251; neighbours 1 P at 1.58 Å, 1 V at 1.80 Å
O ×4 at 0.8989 0.9348 0.7545; neighbours 2 P at 1.58–1.61 Å
O ×4 at 0.4397 0.3890 0.9221; neighbours 1 P at 1.47 Å, 2 Li at 1.91–2.09 Å
O ×4 at 0.8237 0.9033 0.1500; neighbours 1 P at 1.55 Å, 1 V at 1.82 Å
O ×4 at 0.1725 0.9014 0.3460; neighbours 1 P at 1.57 Å, 1 V at 1.82 Å
O ×4 at 0.0905 0.9317 0.5801; neighbours 1 P at 1.48 Å, 2 Li at 1.94–2.06 Å
O ×4 at 0.7684 0.8579 0.6813; neighbours 1 P at 1.51 Å, 1 V at 1.95 Å
O ×4 at 0.7290 0.9082 0.2979; neighbours 1 P at 1.59 Å, 1 V at 1.77 Å
O ×4 at 0.6897 0.7384 0.1577; neighbours 1 P at 1.52 Å, 1 V at 1.90 Å
O ×4 at 0.1196 0.1128 0.4298; neighbours 1 P at 1.48 Å, 2 Li at 1.89–1.92 Å
O ×4 at 0.0985 0.0890 0.2564; neighbours 2 P at 1.59–1.61 Å
O ×4 at 0.6423 0.7096 0.6751; neighbours 1 P at 1.53 Å, 1 V at 1.96 Å, 1 Li at 2.15 Å
O ×4 at 0.6600 0.8695 0.8270; neighbours 1 P at 1.59 Å, 1 V at 1.82 Å
O ×4 at 0.6840 0.0362 0.9664; neighbours 1 P at 1.46 Å
O ×4 at 0.5827 0.9028 0.3374; neighbours 1 P at 1.54 Å, 1 V at 1.97 Å, 1 Li at 2.23 Å
O ×4 at 0.5403 0.7841 0.1579; neighbours 1 P at 1.53 Å, 1 V at 1.93 Å, 1 Li at 2.06 Å
O ×4 at 0.5082 0.7061 0.7533; neighbours 2 P at 1.59 Å
O ×4 at 0.4842 0.7262 0.9288; neighbours 1 P at 1.48 Å, 2 Li at 1.91–2.11 Å
O ×4 at 0.5569 0.9313 0.6829; neighbours 1 P at 1.56 Å, 1 V at 1.80 Å
Volume 553.1 Å³ per formula unit, formation energy -106.61 eV per formula unit